## AgCrQS4 (P2_1/m), Q = Ti, Zr and Hf (calculated, ±3 kJ/mol per atom)

- AgCrTiS4: a 5.902 Å, b 3.439 Å, c 12.650 Å, β 90.2 °, Q–S distance 2.42 Å, energy of formation -629 kJ/mol
- AgCrZrS4: a 6.150 Å, b 3.572 Å, c 12.503 Å, β 91.0 °, Q–S distance 2.53 Å, energy of formation -704 kJ/mol
- AgCrHfS4: a 6.125 Å, b 3.560 Å, c 12.623 Å, β 92.0 °, Q–S distance 2.52 Å, energy of formation -709 kJ/mol